Lowest-energy products of mixtures of solids, 0 K (computed)

3 WS2 + 4 Er = 3 W + 2 Er2S3
Formation energies (eV): WS2 -2.69; Er 0.00; W 0.00; Er2S3 -11.98.
ΔE = 3×(0.00) + 2×(-11.98) − 3×(-2.69) − 4×(0.00) = -15.89 ± 0.4 eV

BaS + RuS2: no products of lower energy found

Li2Te + Ir: no products of lower energy found


Y2Se3 + Re: no products of lower energy found
5 CdO + 2 Ta ⟶ 5 Cd + Ta2O5   -788 ± 20 kJ/mol
3 PuO2 + 4 Tm ⟶ 3 Pu + 2 Tm2O3   -669 ± 20 kJ/mol
PtSe2 + HgSe: no products of lower energy found
Lu2Te3 + MgTe: no products of lower energy found
ErCl3 + Tb ⟶ Er + TbCl3   -43 ± 10 kJ/mol
DyCl3 + CaCl2: no products of lower energy found
TiF4 + PbF4: no products of lower energy found
PbI2 + TcI4: no products of lower energy found
PbF2 + IrF3: no products of lower energy found


Ga2S3 + Re: no products of lower energy found
Ag2O + Cr2O3 = 2 AgCrO2   -0.81 ± 0.13 eV
FeF2 + CdF2: no products of lower energy found
LuCl3 + Tc: no products of lower energy found
La2Te3 + BeTe: no products of lower energy found
Sm2S3 + MoS2: no products of lower energy found
Lu2O3 + Yb2O3: no products of lower energy found
PrF3 + SnF2: no products of lower energy found
SnI2 + 2 Li = Sn + 2 LiI   -4.09 ± 0.1 eV
RuF3 + HoF3: no products of lower energy found


5 IrO2 + 4 Nb ⟶ 5 Ir + 2 Nb2O5
Formation energies (eV): IrO2 -2.59; Nb 0.00; Ir 0.00; Nb2O5 -19.89.
ΔE = 5×(0.00) + 2×(-19.89) − 5×(-2.59) − 4×(0.00) = -26.83 ± 0.4 eV

SbBr3 + Lu ⟶ Sb + LuBr3
Formation energies (eV): SbBr3 -2.60; Lu 0.00; Sb 0.00; LuBr3 -7.96.
ΔE = 1×(0.00) + 1×(-7.96) − 1×(-2.60) − 1×(0.00) = -5.36 ± 0.1 eV

TiTe2 + 4 Rb ⟶ Ti + 2 Rb2Te
Formation energies (eV): TiTe2 -2.4034; Rb 0.0000; Ti 0.0000; Rb2Te -3.5190.
ΔE = 1×(0.0000) + 2×(-3.5190) − 1×(-2.4034) − 4×(0.0000) ≈ -4.63 ± 0.3 eV

Hg2Cl2 + ZrCl4: no products of lower energy found